Relaxed crystal structures (computed, from a machine-learned potential, ±3 kJ/mol per atom)

### Rb2SnCl6
Space group Fm-3m (No. 225), 36 atoms in the conventional cell
Cell: a = 9.970 Å
Rb ×8 at 0.2500 0.7500 0.7500; neighbours 12 Cl at 3.53 Å
Sn ×4 at 0.5000 0.0000 0.5000; neighbours 6 Cl at 2.42 Å
Cl ×24 at 0.0000 0.7571 0.0000; neighbours 1 Sn at 2.42 Å, 4 Rb at 3.53 Å
Volume 247.7 Å³ per formula unit, formation energy -1538 kJ/mol
Same arrangement of atoms: Mg2RuH6, Ca2RuH6, Rb2SeCl6, Tl2PtCl6

### RbSnCl3
Space group R3c (No. 161), 30 atoms in the conventional cell
Cell: a = 8.131 Å, c = 16.580 Å
Rb ×6 at 0.0000 0.0000 0.2578; neighbours 9 Cl at 3.28–4.06 Å
Sn ×6 at 0.0000 0.0000 0.0103; neighbours 6 Cl at 2.55–3.17 Å
Cl ×18 at 0.2987 0.9022 0.5868; neighbours 2 Sn at 2.55–3.17 Å, 3 Rb at 3.28–4.06 Å
Volume 158.2 Å³ per formula unit, formation energy -779 kJ/mol

### RbSrCl3
Space group Pnma (No. 62), 20 atoms in the conventional cell
Cell: a = 7.946 Å, b = 10.833 Å, c = 7.533 Å
Rb ×4 at 0.4300 0.7500 0.5242; neighbours 8 Cl at 3.23–3.86 Å
Sr ×4 at 0.0000 0.5000 0.5000; neighbours 6 Cl at 2.85 Å
Cl ×8 at 0.7009 0.5576 0.6953; neighbours 2 Sr at 2.86 Å, 3 Rb at 3.26–3.86 Å
Cl ×4 at 0.0387 0.7500 0.3890; neighbours 2 Sr at 2.85 Å, 2 Rb at 3.23–3.27 Å
Volume 162.1 Å³ per formula unit, formation energy -1271 kJ/mol

### RbSrCl3
Space group Cm (No. 8), 10 atoms in the conventional cell
Cell: a = 7.959 Å, b = 7.924 Å, c = 5.652 Å, β = 91.24 °
Rb ×2 at 0.9754 0.0000 0.0871; neighbours 7 Cl at 3.39–4.03 Å
Sr ×2 at 0.5023 0.0000 0.4846; neighbours 6 Cl at 2.80–2.86 Å
Cl ×4 at 0.2487 0.7543 0.4417; neighbours 2 Sr at 2.81 Å, 2 Rb at 3.39–3.51 Å
Cl ×2 at 0.5275 0.0000 0.9801; neighbours 2 Sr at 2.80–2.86 Å, 3 Rb at 3.60–4.03 Å
Volume 178.2 Å³ per formula unit, formation energy -1244 kJ/mol

* * *

Relaxed crystal structures (±0.03 eV/atom)

RbSrCl3
Space group P4/mbm (No. 127), 10 atoms in the conventional cell
Cell: a = 7.626 Å, c = 5.666 Å
Rb ×2 at 0.0000 0.5000 0.0000; neighbours 8 Cl at 3.37–3.81 Å
Sr ×2 at 0.5000 0.5000 0.5000; neighbours 6 Cl at 2.83 Å
Cl ×2 at 0.5000 0.5000 0.0000; neighbours 2 Sr at 2.83 Å, 4 Rb at 3.81 Å
Cl ×4 at 0.1691 0.6691 0.5000; neighbours 2 Sr at 2.83 Å, 2 Rb at 3.37 Å
Volume 164.8 Å³ per formula unit, formation energy -2.616 eV/atom

RbSrCl3
Space group R-3 (No. 148), 30 atoms in the conventional cell
Cell: a = 7.613 Å, c = 20.947 Å
Rb ×6 at 0.0000 0.0000 0.1396; neighbours 6 Cl at 3.20–3.31 Å
Sr ×6 at 0.3333 0.6667 0.0107; neighbours 6 Cl at 2.86–2.90 Å
Cl ×18 at 0.0394 0.7274 0.2560; neighbours 2 Sr at 2.86–2.90 Å, 2 Rb at 3.20–3.31 Å
Volume 175.2 Å³ per formula unit, formation energy -2.613 eV/atom

RbTaCl6
Space group C2/c (No. 15), 32 atoms in the conventional cell
Cell: a = 11.820 Å, b = 6.125 Å, c = 11.920 Å, β = 101.61 °
Rb ×4 at 0.0000 0.1004 0.7500; neighbours 12 Cl at 3.47–3.55 Å
Ta ×4 at 0.7500 0.7500 0.5000; neighbours 6 Cl at 2.35 Å
Cl ×8 at 0.9222 0.6011 0.6058; neighbours 1 Ta at 2.35 Å, 2 Rb at 3.54 Å
Cl ×8 at 0.7140 0.9137 0.6676; neighbours 1 Ta at 2.35 Å, 2 Rb at 3.47–3.52 Å
Cl ×8 at 0.6474 0.5617 0.0355; neighbours 1 Ta at 2.35 Å, 2 Rb at 3.51 Å
Volume 211.3 Å³ per formula unit, formation energy -1.768 eV/atom

RbTb2Cl7
Space group Pnma (No. 62), 40 atoms in the conventional cell
Cell: a = 12.640 Å, b = 6.937 Å, c = 12.661 Å
Rb ×4 at 0.4552 0.2500 0.8073; neighbours 12 Cl at 3.41–4.00 Å
Tb ×4 at 0.2665 0.2500 0.4623; neighbours 7 Cl at 2.70–2.79 Å
Tb ×4 at 0.2506 0.2500 0.1600; neighbours 7 Cl at 2.69–2.72 Å
Cl ×8 at 0.3284 0.4956 0.3087; neighbours 2 Tb at 2.70–2.72 Å, 2 Rb at 3.57–4.00 Å
Cl ×8 at 0.3862 0.4898 0.5823; neighbours 2 Tb at 2.69–2.71 Å, 1 Rb at 3.41 Å
Cl ×8 at 0.3714 0.4904 0.0412; neighbours 2 Tb at 2.70–2.72 Å, 2 Rb at 3.42–3.56 Å
Cl ×4 at 0.1022 0.2500 0.3155; neighbours 2 Tb at 2.72–2.79 Å, 2 Rb at 3.54 Å
Volume 277.5 Å³ per formula unit, formation energy -2.596 eV/atom